# Lowest-energy products of mixtures of solids, 0 K (computed)

Dy2Te3 + Y2Te3: no products of lower energy found
CsCl + SrCl2 = CsSrCl3   -6 ± 4 kJ/mol
3 RuTe2 + 4 Nd = 3 Ru + 2 Nd2Te3   -1283 ± 50 kJ/mol
2 Sb2Se3 + 3 Th = 4 Sb + 3 ThSe2   -1487 ± 50 kJ/mol
IrI3 + CsI: no products of lower energy found
3 ThCl4 + 4 Y = 3 Th + 4 YCl3   -467 ± 40 kJ/mol
LaF3 + Zn: no products of lower energy found
Ga2Se3 + Bi: no products of lower energy found
MgF2 + Hf: no products of lower energy found
CeN + Sc = Ce + ScN   -104 ± 20 kJ/mol


# Tellurides of Dy (±0.03 eV per atom of the compound)

| compound | Te per Dy | formation energy per Dy (eV) | formation energy per Te (eV) |
| --- | --- | --- | --- |
| Dy2Te | 0.50 | -1.57 | -3.13 |
| DyTe | 1.00 | -3.15 | -3.15 |
| Dy2Te3 | 1.50 | -4.13 | -2.76 |
| Dy4Te7 | 1.75 | -4.10 | -2.35 |
| DyTe2 | 2.00 | -4.17 | -2.09 |
| Dy2Te5 | 2.50 | -4.28 | -1.71 |
| DyTe3 | 3.00 | -4.38 | -1.46 |

Dy2Te + Te -> 2 DyTe: -3.16 ± 0.15 eV, or -3.16 per Te
2 DyTe + Te → Dy2Te3: -1.97 ± 0.19 eV, or -1.97 per Te
2 Dy2Te3 + Te → Dy4Te7: 0.11 ± 0.4 eV, or 0.11 per Te
Dy4Te7 + Te -> 4 DyTe2: -0.27 ± 0.5 eV, or -0.27 per Te
2 DyTe2 + Te -> Dy2Te5: -0.22 ± 0.3 eV, or -0.22 per Te
Dy2Te5 + Te -> 2 DyTe3: -0.20 ± 0.3 eV, or -0.20 per Te


# Polymorphs of Dy2TeO6 (±1.4 kcal/mol)

1) P321, 122.4 Å³ per formula unit, relative energy 3.0 kcal/mol
   Dy: 6 to 8 O at 2.20–3.14 Å
   Te: 6 O at 1.91 Å
   O: 1 Te at 1.91 Å, 2 to 3 Dy at 2.20–3.14 Å

2) P2_12_12_1, 118.2 Å³ per formula unit, relative energy 0.0 kcal/mol
   Dy: 7 to 8 O at 2.23–3.11 Å
   Te: 6 O at 1.89–1.95 Å
   O: 1 Te at 1.89–1.95 Å, 2 to 3 Dy at 2.23–3.11 Å

3) P4_2/mnm, 122.0 Å³ per formula unit, relative energy 17.3 kcal/mol
   Dy: 6 O at 2.23–2.30 Å
   Te: 6 O at 1.92 Å
   O: 1 Te at 1.92 Å, 2 Dy at 2.23–2.30 Å


# Lowest-energy products of mixtures of solids, 0 K

Dy2Te3 + PdTe2: no products of lower energy found

Li2O + Pu: no products of lower energy found

PmN + TbN: no products of lower energy found

Ho2Se3 + Ag: no products of lower energy found

2 YbF3 + 3 Ba → 2 Yb + 3 BaF2
Formation energies (eV): YbF3 -16.97; Ba 0.00; Yb 0.00; BaF2 -12.58.
ΔE = 2×(0.00) + 3×(-12.58) − 2×(-16.97) − 3×(0.00) = -3.80 ± 0.2 eV

OsBr4 + PdBr2: no products of lower energy found